# Relaxed crystal structures (computed, machine-learned potential, ±0.03 eV/atom)

Cu2BiSO2
Space group P4/mmm (No. 123), 6 atoms in the conventional cell
Cell: a = 3.159 Å, c = 11.849 Å
Cu ×2 at 0.5000 0.5000 0.1745; neighbours 1 O at 1.73 Å, 1 S at 2.07 Å
Bi ×1 at 0.5000 0.5000 0.5000; neighbours 2 O at 2.12 Å
S ×1 at 0.5000 0.5000 0.0000; neighbours 2 Cu at 2.07 Å
O ×2 at 0.5000 0.5000 0.6793; neighbours 1 Cu at 1.73 Å, 1 Bi at 2.12 Å
Volume 118.2 Å³ per formula unit, formation energy 0.149 eV/atom

---

CuBi2Se4O12
Space group P2_1/c (No. 14), 38 atoms in the conventional cell
Cell: a = 10.497 Å, b = 7.202 Å, c = 8.141 Å, β = 110.73 °
Cu ×2 at 0.5000 0.0000 0.0000; neighbours 4 O at 1.91–1.93 Å
Bi ×4 at 0.0983 0.1183 0.7509; neighbours 8 O at 2.25–2.87 Å
Se ×4 at 0.8079 0.1706 0.8566; neighbours 3 O at 1.69–1.72 Å
Se ×4 at 0.6324 0.8374 0.3866; neighbours 3 O at 1.68–1.72 Å
O ×4 at 0.2028 0.2769 0.0197; neighbours 1 Se at 1.68 Å, 2 Bi at 2.37–2.60 Å
O ×4 at 0.9188 0.1447 0.4150; neighbours 1 Se at 1.72 Å, 2 Bi at 2.30–2.72 Å
O ×4 at 0.9074 0.4882 0.3076; neighbours 1 Se at 1.69 Å, 2 Bi at 2.34–2.87 Å
O ×4 at 0.3504 0.1092 0.8109; neighbours 1 Se at 1.72 Å, 1 Cu at 1.93 Å, 1 Bi at 2.52 Å
O ×4 at 0.1880 0.8838 0.9388; neighbours 1 Se at 1.70 Å, 1 Bi at 2.25 Å
O ×4 at 0.5469 0.8645 0.8271; neighbours 1 Se at 1.69 Å, 1 Cu at 1.91 Å
Volume 287.8 Å³ per formula unit, formation energy -1.022 eV/atom

---

CuBi2Se2O
Space group P4/mmm (No. 123), 6 atoms in the conventional cell
Cell: a = 3.102 Å, c = 15.075 Å
Cu ×1 at 0.0000 0.0000 0.0000; neighbours 2 Se at 2.26 Å
Bi ×2 at 0.0000 0.0000 0.6360; neighbours 1 O at 2.05 Å, 1 Se at 3.23 Å
Se ×2 at 0.0000 0.0000 0.1498; neighbours 1 Cu at 2.26 Å, 1 Bi at 3.23 Å
O ×1 at 0.0000 0.0000 0.5000; neighbours 2 Bi at 2.05 Å
Volume 145.0 Å³ per formula unit, formation energy -0.017 eV/atom

---

CuBi2Se3O11
Space group Aem2 (No. 39), 68 atoms in the conventional cell
Cell: a = 10.765 Å, b = 16.157 Å, c = 5.565 Å
Cu ×4 at 0.8973 0.2500 0.7443; neighbours 4 O at 1.77–1.87 Å
Bi ×8 at 0.6232 0.0841 0.0054; neighbours 7 O at 2.19–2.69 Å
Se ×4 at 0.6203 0.2500 0.5792; neighbours 3 O at 1.72 Å
Se ×8 at 0.8550 0.0787 0.5135; neighbours 3 O at 1.65–1.74 Å
O ×4 at 0.7267 0.2500 0.8096; neighbours 1 Se at 1.72 Å, 1 Cu at 1.87 Å
O ×8 at 0.5354 0.3318 0.6924; neighbours 1 Se at 1.73 Å, 2 Bi at 2.40 Å
O ×8 at 0.7411 0.0284 0.6802; neighbours 1 Se at 1.74 Å, 2 Bi at 2.39–2.42 Å
O ×8 at 0.9137 0.1366 0.7485; neighbours 1 Se at 1.73 Å, 1 Cu at 1.84 Å
O ×8 at 0.7706 0.1442 0.3556; neighbours 1 Se at 1.65 Å, 1 Bi at 2.69 Å
O ×4 at 0.5000 0.5000 0.3077; neighbours 4 Bi at 2.19–2.54 Å
O ×4 at 0.0593 0.2500 0.6937; neighbours 1 Cu at 1.77 Å
Volume 242.0 Å³ per formula unit, formation energy -0.859 eV/atom

---

Sr2Cu2SmBi2O8
Space group C2/m (No. 12), 30 atoms in the conventional cell
Cell: a = 30.026 Å, b = 3.810 Å, c = 3.824 Å, β = 94.75 °
Sr ×4 at 0.6142 0.5000 0.0726; neighbours 9 O at 2.57–2.80 Å
Sm ×2 at 0.0000 0.0000 0.0000; neighbours 8 O at 2.43 Å
Cu ×4 at 0.9459 0.5000 0.4653; neighbours 5 O at 1.91–2.42 Å
Bi ×4 at 0.7962 0.5000 0.3066; neighbours 3 O at 2.08–2.25 Å
O ×4 at 0.5502 0.5000 0.5329; neighbours 2 Cu at 1.91 Å, 2 Sm at 2.43 Å, 2 Sr at 2.70 Å
O ×4 at 0.5504 0.0000 0.0323; neighbours 2 Cu at 1.92 Å, 2 Sm at 2.43 Å, 2 Sr at 2.70 Å
O ×4 at 0.6986 0.5000 0.9980; neighbours 2 Bi at 2.25 Å, 1 Sr at 2.57 Å
O ×4 at 0.8652 0.5000 0.4249; neighbours 1 Bi at 2.08 Å, 1 Cu at 2.42 Å, 4 Sr at 2.74–2.80 Å
Volume 218.0 Å³ per formula unit, formation energy -2.015 eV/atom

---

Sr4Cu2Bi4O13
Space group P1 (No. 1), 23 atoms in the conventional cell
Cell: a = 5.333 Å, b = 5.353 Å, c = 12.583 Å, α = 88.83 °, β = 79.61 °, γ = 89.62 °
Sr ×1 at 0.5396 0.7444 0.3625; neighbours 9 O at 2.54–3.11 Å
Sr ×1 at 0.4200 0.7273 0.6465; neighbours 9 O at 2.58–2.89 Å
Sr ×1 at 0.9161 0.2280 0.6456; neighbours 9 O at 2.57–2.92 Å
Sr ×1 at 0.0365 0.2391 0.3629; neighbours 9 O at 2.54–2.94 Å
Cu ×1 at 0.9784 0.7351 0.5039; neighbours 5 O at 1.89–2.45 Å
Cu ×1 at 0.4781 0.2344 0.5048; neighbours 4 O at 1.87 Å
Bi ×1 at 0.1712 0.7311 0.1458; neighbours 4 O at 2.02–2.08 Å
Bi ×1 at 0.8457 0.7581 0.8728; neighbours 4 O at 2.06–2.64 Å
Bi ×1 at 0.2946 0.2446 0.8714; neighbours 3 O at 2.03–2.14 Å
Bi ×1 at 0.6822 0.2522 0.1247; neighbours 4 O at 2.03–2.43 Å
O ×1 at 0.7282 0.4845 0.5000; neighbours 2 Cu at 1.89–1.91 Å, 4 Sr at 2.54–2.61 Å
O ×1 at 0.2300 0.4831 0.5013; neighbours 2 Cu at 1.88–1.89 Å, 4 Sr at 2.56–2.62 Å
O ×1 at 0.2300 0.9851 0.5049; neighbours 2 Cu at 1.89–1.90 Å, 4 Sr at 2.57 Å
O ×1 at 0.7287 0.9868 0.5032; neighbours 2 Cu at 1.87–1.89 Å, 4 Sr at 2.55–2.60 Å
O ×1 at 0.0530 0.7750 0.3063; neighbours 1 Bi at 2.02 Å, 1 Cu at 2.45 Å, 4 Sr at 2.59–2.94 Å
O ×1 at 0.8716 0.7246 0.7085; neighbours 1 Bi at 2.06 Å, 4 Sr at 2.66–2.89 Å
O ×1 at 0.4168 0.2153 0.7094; neighbours 1 Bi at 2.03 Å, 4 Sr at 2.64–2.92 Å
O ×1 at 0.5746 0.1950 0.2862; neighbours 1 Bi at 2.03 Å, 4 Sr at 2.57–3.11 Å
O ×1 at 0.0526 0.3667 0.1481; neighbours 2 Bi at 2.05–2.14 Å, 1 Sr at 2.76 Å
O ×1 at 0.2310 0.6383 0.8569; neighbours 2 Bi at 2.12–2.14 Å, 1 Sr at 2.69 Å
O ×1 at 0.9212 0.1525 0.8502; neighbours 2 Bi at 2.12–2.16 Å, 1 Sr at 2.60 Å
O ×1 at 0.9910 0.9414 0.0447; neighbours 3 Bi at 2.04–2.64 Å
O ×1 at 0.5537 0.6576 0.1494; neighbours 2 Bi at 2.08–2.28 Å, 1 Sr at 2.72 Å
Volume 353.3 Å³ per formula unit, formation energy -1.769 eV/atom

---

Sr10Cu5Bi10O29
Space group P1 (No. 1), 108 atoms in the conventional cell
Cell: a = 5.388 Å, b = 13.608 Å, c = 24.680 Å, α = 82.62 °, β = 83.88 °, γ = 79.06 °
Sr: neighbours 7 to 9 O at 2.45–3.34 Å
Cu: neighbours 4 to 5 O at 1.88–2.47 Å
Bi: neighbours 1 to 4 O at 2.01–2.87 Å
O: neighbours 0 to 4 Bi at 2.01–2.87 Å, 1 to 4 Sr at 2.45–3.34 Å, 0 to 2 Cu at 1.88–2.47 Å
Volume 877.7 Å³ per formula unit, formation energy -1.846 eV/atom

---

SrCuBiO4
Space group P-1 (No. 2), 14 atoms in the conventional cell
Cell: a = 3.550 Å, b = 3.699 Å, c = 15.291 Å, α = 86.71 °, β = 84.79 °, γ = 90.00 °
Sr ×2 at 0.8650 0.2008 0.2065; neighbours 9 O at 2.45–2.86 Å
Cu ×2 at 0.5952 0.2662 0.9308; neighbours 5 O at 1.82–2.46 Å
Bi ×2 at 0.2896 0.7067 0.3979; neighbours 3 O at 2.00–2.22 Å
O ×2 at 0.2087 0.9326 0.6067; neighbours 2 Bi at 2.22 Å, 1 Sr at 2.86 Å
O ×2 at 0.4156 0.2287 0.0905; neighbours 3 Cu at 1.88–2.46 Å, 2 Sr at 2.49–2.52 Å
O ×2 at 0.3406 0.6824 0.2670; neighbours 1 Bi at 2.00 Å, 4 Sr at 2.71–2.74 Å
O ×2 at 0.8973 0.7263 0.1005; neighbours 2 Cu at 1.82–1.85 Å, 2 Sr at 2.45 Å
Volume 99.8 Å³ per formula unit, formation energy -1.438 eV/atom